Crystal structure (calculated, ±0.03 eV per atom)

Zr2TeBr12
Space group P2_1/c (No. 14), 60 atoms in the conventional cell
Cell: a = 6.665 Å, b = 15.382 Å, c = 19.034 Å, β = 97.82 °
Zr ×4 at 0.8191 0.8059 0.6742; neighbours 6 Br at 2.47–2.80 Å
Zr ×4 at 0.7410 0.6816 0.9799; neighbours 6 Br at 2.47–2.81 Å
Te ×4 at 0.6589 0.9576 0.8412; neighbours 5 Br at 2.47–3.07 Å
Br ×4 at 0.3785 0.5561 0.4136; neighbours 1 Te at 2.48 Å
Br ×4 at 0.8596 0.4345 0.4186; neighbours 1 Te at 2.49 Å
Br ×4 at 0.4903 0.4366 0.2552; neighbours 1 Te at 2.47 Å
Br ×4 at 0.5017 0.8116 0.7380; neighbours 1 Zr at 2.58 Å, 1 Te at 3.07 Å
Br ×4 at 0.9999 0.6901 0.7470; neighbours 1 Zr at 2.47 Å
Br ×4 at 0.9864 0.9372 0.7432; neighbours 1 Zr at 2.58 Å, 1 Te at 3.07 Å
Br ×4 at 0.6279 0.6969 0.5779; neighbours 2 Zr at 2.68–2.81 Å
Br ×4 at 0.0865 0.8154 0.5821; neighbours 2 Zr at 2.67–2.81 Å
Br ×4 at 0.6214 0.9252 0.5773; neighbours 2 Zr at 2.68–2.80 Å
Br ×4 at 0.9142 0.6871 0.4271; neighbours 1 Zr at 2.60 Å
Br ×4 at 0.8919 0.9340 0.4140; neighbours 1 Zr at 2.47 Å
Br ×4 at 0.4021 0.8081 0.4090; neighbours 1 Zr at 2.47 Å
Volume 483.3 Å³ per formula unit, formation energy -17.32 eV per formula unit